Crystal structures (computed, from a machine-learned potential, ±6 kJ/mol per atom)

### EuTiO3
Space group Pm-3m (No. 221), 5 atoms in the conventional cell
Cell: a = 3.884 Å
Eu ×1; neighbours 12 O at 2.75 Å
Ti ×1; neighbours 6 O at 1.94 Å
O ×3; neighbours 2 Ti at 1.94 Å, 4 Eu at 2.75 Å
Volume 58.6 Å³ per formula unit, formation energy -1677 kJ/mol

---

### Li3Ni2Mn5O12
Space group P1 (No. 1), 66 atoms in the conventional cell
Cell: a = 5.020 Å, b = 5.037 Å, c = 28.319 Å, α = 89.44 °, β = 87.93 °, γ = 60.58 °
Li: neighbours 6 O at 1.95–2.33 Å
Mn: neighbours 6 O at 1.85–2.54 Å, 0 to 1 Mn at 2.81 Å
Ni: neighbours 6 O at 1.97–2.14 Å
O: neighbours 2 to 3 Mn at 1.85–2.54 Å, 1 Ni at 1.97–2.14 Å, 1 to 2 Li at 1.95–2.33 Å
Volume 207.8 Å³ per formula unit, formation energy -4023 kJ/mol

---

### ThH8C4O12
Space group C2 (No. 5), 100 atoms in the conventional cell
Cell: a = 13.640 Å, b = 7.878 Å, c = 10.740 Å, β = 117.57 °
Th ×2; neighbours 10 O at 2.44–2.57 Å
Th ×2; neighbours 10 O at 2.45–2.57 Å
H ×4; neighbours 1 O at 0.97 Å
H ×4; neighbours 1 O at 0.97 Å
H ×4; neighbours 1 O at 0.99 Å
H ×4; neighbours 1 O at 1.00 Å
H ×4; neighbours 1 O at 0.96 Å
H ×4; neighbours 1 O at 0.96 Å
H ×4; neighbours 1 O at 0.97 Å
H ×4; neighbours 1 O at 0.97 Å
C ×4; neighbours 2 O at 1.24–1.26 Å, 1 C at 1.54 Å
C ×4; neighbours 2 O at 1.24–1.26 Å, 1 C at 1.54 Å
C ×4; neighbours 2 O at 1.24 Å, 1 C at 1.53 Å
C ×4; neighbours 2 O at 1.24 Å, 1 C at 1.53 Å
O ×4; neighbours 1 C at 1.24 Å, 1 Th at 2.57 Å
O ×4; neighbours 1 C at 1.24 Å, 1 Th at 2.57 Å
O ×4; neighbours 2 H at 0.97–0.99 Å, 1 Th at 2.44 Å
O ×4; neighbours 2 H at 0.97–1.00 Å, 1 Th at 2.45 Å
O ×4; neighbours 1 C at 1.26 Å, 1 Th at 2.49 Å
O ×4; neighbours 1 C at 1.26 Å, 1 Th at 2.49 Å
O ×4; neighbours 1 C at 1.25 Å, 1 Th at 2.51 Å
O ×4; neighbours 1 C at 1.25 Å, 1 Th at 2.51 Å
O ×4; neighbours 1 C at 1.24 Å, 1 Th at 2.50 Å
O ×4; neighbours 1 C at 1.24 Å, 1 Th at 2.50 Å
O ×4; neighbours 2 H at 0.96 Å
O ×4; neighbours 2 H at 0.96 Å
Volume 255.7 Å³ per formula unit, formation energy -3715 kJ/mol

---

### LuCo2Sn
Space group Fm-3m (No. 225), 16 atoms in the conventional cell
Cell: a = 6.314 Å
Lu ×4; neighbours 8 Co at 2.73 Å, 6 Sn at 3.16 Å, 12 Lu at 4.46 Å
Co ×8; neighbours 4 Sn at 2.73 Å, 4 Lu at 2.73 Å, 6 Co at 3.16 Å
Sn ×4; neighbours 8 Co at 2.73 Å, 6 Lu at 3.16 Å
Volume 62.9 Å³ per formula unit, formation energy -152 kJ/mol

---

### NiFe4Se10
Space group P2/m (No. 10), 30 atoms in the conventional cell
Cell: a = 4.788 Å, b = 3.594 Å, c = 28.937 Å, β = 90.10 °
Fe ×2; neighbours 6 Se at 2.35–2.38 Å
Fe ×2; neighbours 6 Se at 2.36–2.39 Å
Fe ×1; neighbours 6 Se at 2.37 Å
Fe ×2; neighbours 6 Se at 2.36–2.38 Å
Fe ×1; neighbours 6 Se at 2.36–2.38 Å
Ni ×2; neighbours 6 Se at 2.43 Å
Se ×2; neighbours 3 Fe at 2.35–2.38 Å, 1 Se at 2.52 Å
Se ×2; neighbours 3 Fe at 2.36–2.38 Å, 1 Se at 2.53 Å
Se ×2; neighbours 3 Fe at 2.37 Å, 1 Se at 2.52 Å
Se ×2; neighbours 1 Fe at 2.37 Å, 2 Ni at 2.44 Å, 1 Se at 2.44 Å
Se ×2; neighbours 1 Fe at 2.36 Å, 2 Ni at 2.43 Å, 1 Se at 2.44 Å
Se ×2; neighbours 3 Fe at 2.36–2.38 Å, 1 Se at 2.53 Å
Se ×2; neighbours 3 Fe at 2.36–2.38 Å, 1 Se at 2.53 Å
Se ×2; neighbours 3 Fe at 2.36–2.39 Å, 1 Se at 2.50 Å
Se ×2; neighbours 2 Fe at 2.37 Å, 1 Ni at 2.44 Å, 1 Se at 2.48 Å
Se ×2; neighbours 2 Fe at 2.36 Å, 1 Ni at 2.43 Å, 1 Se at 2.50 Å
Volume 248.9 Å³ per formula unit, formation energy -579 kJ/mol

---

### TlClO3
Space group R3m (No. 160), 15 atoms in the conventional cell
Cell: a = 5.994 Å, c = 7.991 Å
Tl ×3; neighbours 9 O at 2.96–3.07 Å
Cl ×3; neighbours 3 O at 1.49 Å
O ×9; neighbours 1 Cl at 1.49 Å, 3 Tl at 2.96–3.07 Å
Volume 82.9 Å³ per formula unit, formation energy -150 kJ/mol